Relaxed crystal structures (computed, from a machine-learned potential, ±0.05 eV per atom)

ZnTiWP3O12
Space group Cc (No. 9), 72 atoms in the conventional cell
Cell: a = 14.628 Å, b = 8.621 Å, c = 8.563 Å, β = 124.35 °
Ti ×4 at 0.6054 0.2501 0.1417; neighbours 6 O at 1.95–2.08 Å
Zn ×4 at 0.2496 0.7480 0.0113; neighbours 6 O at 2.10–2.30 Å
P ×4 at 0.5015 0.0471 0.7498; neighbours 4 O at 1.50–1.56 Å
P ×4 at 0.1490 0.1017 0.0433; neighbours 4 O at 1.50–1.56 Å
P ×4 at 0.3524 0.6017 0.4520; neighbours 4 O at 1.50–1.56 Å
W ×4 at 0.3919 0.2484 0.3579; neighbours 6 O at 1.96–2.07 Å
O ×4 at 0.4435 0.0518 0.3174; neighbours 1 P at 1.53 Å, 1 W at 1.96 Å
O ×4 at 0.5383 0.3497 0.5080; neighbours 1 P at 1.53 Å, 1 W at 1.97 Å
O ×4 at 0.5914 0.1507 0.9080; neighbours 1 P at 1.53 Å, 1 Ti at 2.08 Å, 1 Zn at 2.13 Å
O ×4 at 0.3408 0.3472 0.1091; neighbours 1 P at 1.51 Å, 1 W at 2.01 Å
O ×4 at 0.4074 0.1523 0.5938; neighbours 1 P at 1.56 Å, 1 W at 2.07 Å, 1 Zn at 2.17 Å
O ×4 at 0.1664 0.9256 0.0593; neighbours 1 P at 1.53 Å, 1 Ti at 2.07 Å, 1 Zn at 2.13 Å
O ×4 at 0.2356 0.1726 0.2417; neighbours 1 P at 1.56 Å, 1 W at 2.02 Å, 1 Zn at 2.30 Å
O ×4 at 0.1621 0.8399 0.3921; neighbours 1 P at 1.50 Å, 1 Ti at 1.97 Å
O ×4 at 0.3312 0.4228 0.4368; neighbours 1 P at 1.56 Å, 1 W at 2.05 Å, 1 Zn at 2.20 Å
O ×4 at 0.4642 0.3601 0.9928; neighbours 1 P at 1.50 Å, 1 Ti at 1.95 Å
O ×4 at 0.2653 0.6733 0.2588; neighbours 1 P at 1.54 Å, 1 Ti at 2.07 Å, 1 Zn at 2.10 Å
O ×4 at 0.0541 0.5507 0.1761; neighbours 1 P at 1.50 Å, 1 Ti at 1.96 Å
Volume 222.9 Å³ per formula unit, formation energy −43.56 eV per formula unit

SrNd3
Space group P6_3/mmc (No. 194), 8 atoms in the conventional cell
Cell: a = 7.580 Å, c = 5.989 Å
Sr ×2 at 0.6667 0.3333 0.2500; neighbours 12 Nd at 3.77–3.79 Å
Nd ×6 at 0.3184 0.1592 0.7500; neighbours 8 Nd at 3.62–3.96 Å, 4 Sr at 3.77–3.79 Å
Volume 149.0 Å³ per formula unit, formation energy 0.74 eV per formula unit
Same arrangement of atoms: Tc3Pt, MgAg3, MnIr3, Ba3Th

Sr2MgZn2Sn2P4O16
Space group P1 (No. 1), 27 atoms in the conventional cell
Cell: a = 5.381 Å, b = 6.663 Å, c = 10.305 Å, α = 94.78 °, β = 96.00 °, γ = 98.98 °
Sr ×1 at 0.1999 0.7794 0.0297; neighbours 9 O at 2.49–3.14 Å
Sr ×1 at 0.7577 0.2211 0.9473; neighbours 9 O at 2.50–2.91 Å
Mg ×1 at 0.8324 0.4579 0.2761; neighbours 5 O at 2.01–2.16 Å
Zn ×1 at 0.0583 0.5687 0.6653; neighbours 4 O at 2.09–2.35 Å, 1 Zn at 2.40 Å
Zn ×1 at 0.3402 0.5062 0.5057; neighbours 2 O at 1.97–2.16 Å, 1 Zn at 2.40 Å
Sn ×1 at 0.7037 0.0075 0.6172; neighbours 5 O at 2.11–2.89 Å
Sn ×1 at 0.2304 0.0026 0.3789; neighbours 4 O at 2.15–2.62 Å
P ×1 at 0.3419 0.3516 0.1988; neighbours 4 O at 1.52–1.57 Å
P ×1 at 0.6239 0.6539 0.7940; neighbours 4 O at 1.52–1.57 Å
P ×1 at 0.7132 0.9252 0.2326; neighbours 4 O at 1.51–1.59 Å
P ×1 at 0.2095 0.1020 0.7602; neighbours 4 O at 1.52–1.58 Å
O ×1 at 0.8198 0.5817 0.8880; neighbours 1 P at 1.52 Å, 2 Sr at 2.50 Å
O ×1 at 0.5571 0.4088 0.1175; neighbours 1 P at 1.52 Å, 1 Mg at 2.06 Å, 1 Sr at 2.50 Å
O ×1 at 0.6770 0.8908 0.8001; neighbours 1 P at 1.55 Å, 1 Sn at 2.11 Å, 1 Sr at 2.52 Å
O ×1 at 0.9959 0.2340 0.7259; neighbours 1 P at 1.58 Å, 1 Sn at 2.15 Å, 1 Zn at 2.35 Å, 1 Sr at 2.73 Å
O ×1 at 0.3510 0.5933 0.8228; neighbours 1 P at 1.53 Å, 1 Zn at 2.12 Å, 1 Sr at 2.64 Å
O ×1 at 0.1089 0.8971 0.6770; neighbours 1 P at 1.54 Å, 1 Zn at 2.15 Å, 1 Sn at 2.44 Å
O ×1 at 0.8104 0.1379 0.3054; neighbours 1 P at 1.53 Å, 1 Mg at 2.16 Å, 1 Sn at 2.62 Å
O ×1 at 0.2328 0.0884 0.9075; neighbours 1 P at 1.52 Å, 3 Sr at 2.49–2.89 Å
O ×1 at 0.2506 0.1206 0.1903; neighbours 1 P at 1.53 Å, 1 Sn at 2.16 Å, 1 Sr at 2.66 Å
O ×1 at 0.6888 0.9241 0.0848; neighbours 1 P at 1.51 Å, 3 Sr at 2.53–3.14 Å
O ×1 at 0.1113 0.4525 0.1610; neighbours 1 P at 1.53 Å, 1 Mg at 2.01 Å, 2 Sr at 2.67–2.91 Å
O ×1 at 0.4734 0.4212 0.3423; neighbours 1 P at 1.57 Å, 1 Zn at 1.97 Å, 1 Mg at 2.10 Å
O ×1 at 0.6704 0.5788 0.6509; neighbours 1 P at 1.57 Å, 2 Zn at 2.09–2.16 Å, 1 Sn at 2.89 Å
O ×1 at 0.4606 0.8244 0.2747; neighbours 1 P at 1.54 Å, 1 Sn at 2.15 Å, 1 Sr at 2.73 Å
O ×1 at 0.9131 0.7843 0.2759; neighbours 1 P at 1.59 Å, 1 Mg at 2.15 Å, 1 Sn at 2.18 Å, 1 Sr at 3.10 Å
O ×1 at 0.4632 0.1989 0.7198; neighbours 1 P at 1.53 Å, 1 Sn at 2.24 Å, 1 Sr at 2.67 Å
Volume 361.1 Å³ per formula unit, formation energy −67.66 eV per formula unit

Ti3Te
Space group P6_3/mmc (No. 194), 8 atoms in the conventional cell
Cell: a = 5.797 Å, c = 4.794 Å
Ti ×6 at 0.3250 0.1625 0.7500; neighbours 8 Ti at 2.83–2.97 Å, 4 Te at 2.90–2.95 Å
Te ×2 at 0.6667 0.3333 0.2500; neighbours 12 Ti at 2.90–2.95 Å
Volume 69.8 Å³ per formula unit, formation energy −1.27 eV per formula unit
Same arrangement of atoms: FeIr3, Sr3Tb, Ba3Ca, Mg3Ag

Li4Be3As3ClO12
Space group P-43n (No. 218), 46 atoms in the conventional cell
Cell: a = 8.188 Å
Li ×8 at 0.3293 0.3293 0.6707; neighbours 3 O at 1.95 Å, 1 Cl at 2.42 Å
Be ×6 at 0.0000 0.2500 0.5000; neighbours 4 O at 1.63 Å
As ×6 at 0.0000 0.5000 0.7500; neighbours 4 O at 1.68 Å
Cl ×2 at 0.0000 0.0000 0.0000; neighbours 4 Li at 2.42 Å
O ×24 at 0.5951 0.8643 0.1407; neighbours 1 Be at 1.63 Å, 1 As at 1.68 Å, 1 Li at 1.95 Å
Volume 274.5 Å³ per formula unit, formation energy −52.62 eV per formula unit
Same arrangement of atoms: Be3Fe4Si3SO12, Li4Ga3Si3BrO12, Li4Al3Ge3BrO12, Be3Mn4Si3SeO12

MgCu2MnSnS4
Space group P1 (No. 1), 9 atoms in the conventional cell
Cell: a = 6.079 Å, b = 6.170 Å, c = 6.318 Å, α = 109.87 °, β = 116.05 °, γ = 100.28 °
Mg ×1 at 0.2069 0.9950 0.5656; neighbours 4 S at 2.43–2.52 Å
Mn ×1 at 0.9541 0.0221 0.0187; neighbours 4 S at 2.39–2.51 Å
Cu ×1 at 0.2720 0.5359 0.3174; neighbours 4 S at 2.32–2.46 Å
Cu ×1 at 0.6653 0.1679 0.3873; neighbours 3 S at 2.29 Å
Sn ×1 at 0.4452 0.6390 0.0031; neighbours 4 S at 2.60–3.12 Å
S ×1 at 0.3609 0.2202 0.0513; neighbours 2 Cu at 2.29–2.42 Å, 1 Mn at 2.44 Å, 1 Mg at 2.52 Å, 1 Sn at 2.69 Å
S ×1 at 0.9077 0.6553 0.0869; neighbours 1 Mn at 2.44 Å, 1 Cu at 2.46 Å, 1 Mg at 2.52 Å, 1 Sn at 2.60 Å
S ×1 at 0.0856 0.3265 0.4783; neighbours 2 Cu at 2.29–2.32 Å, 1 Mg at 2.45 Å, 1 Mn at 2.51 Å, 1 Sn at 2.70 Å
S ×1 at 0.6022 0.9381 0.5914; neighbours 2 Cu at 2.30–2.33 Å, 1 Mn at 2.39 Å, 1 Mg at 2.43 Å, 1 Sn at 3.12 Å
Volume 184.6 Å³ per formula unit, formation energy −6.39 eV per formula unit

Ni4Pr8O17
Space group P-4 (No. 81), 29 atoms in the conventional cell
Cell: a = 5.396 Å, c = 12.337 Å
Pr ×4 at 0.7489 0.7488 0.1050; neighbours 10 O at 2.31–3.05 Å
Pr ×4 at 0.7610 0.2377 0.6129; neighbours 9 O at 2.29–2.94 Å
Ni ×4 at 0.7452 0.7450 0.7498; neighbours 6 O at 1.91–2.20 Å
O ×4 at 0.7750 0.2312 0.4277; neighbours 1 Ni at 2.20 Å, 5 Pr at 2.29–2.94 Å
O ×2 at 0.0000 0.0000 0.7571; neighbours 2 Ni at 1.95 Å, 4 Pr at 2.54–2.56 Å
O ×2 at 0.0000 0.5000 0.7456; neighbours 2 Ni at 1.91 Å, 4 Pr at 2.52–2.65 Å
O ×2 at 0.0000 0.5000 0.2512; neighbours 2 Ni at 1.91 Å, 4 Pr at 2.54–2.63 Å
O ×1 at 0.0000 0.0000 0.0000; neighbours 4 Pr at 2.31 Å
O ×4 at 0.3065 0.3101 0.9144; neighbours 1 Ni at 2.07 Å, 5 Pr at 2.39–3.05 Å
O ×2 at 0.5000 0.5000 0.7187; neighbours 2 Ni at 1.91 Å, 4 Pr at 2.39–2.89 Å
Volume 359.2 Å³ per formula unit, formation energy −84.81 eV per formula unit

LiSbP4O12
Space group P2_1/c (No. 14), 72 atoms in the conventional cell
Cell: a = 6.956 Å, b = 8.620 Å, c = 16.731 Å, β = 106.01 °
Li ×4 at 0.6024 0.1140 0.5509; neighbours 4 O at 1.91–2.12 Å
Sb ×4 at 0.1400 0.1522 0.1395; neighbours 4 O at 2.03–2.39 Å
P ×4 at 0.8112 0.5583 0.7086; neighbours 4 O at 1.48–1.58 Å
P ×4 at 0.1937 0.7572 0.0871; neighbours 4 O at 1.47–1.59 Å
P ×4 at 0.7757 0.7605 0.5609; neighbours 4 O at 1.47–1.61 Å
P ×4 at 0.4820 0.5314 0.2026; neighbours 4 O at 1.47–1.59 Å
O ×4 at 0.6415 0.8961 0.5412; neighbours 1 P at 1.48 Å, 2 Li at 1.91–1.95 Å
O ×4 at 0.7259 0.6788 0.6386; neighbours 2 P at 1.56–1.60 Å
O ×4 at 0.9360 0.6321 0.7850; neighbours 1 P at 1.48 Å, 1 Sb at 2.39 Å
O ×4 at 0.3921 0.5057 0.2793; neighbours 2 P at 1.58 Å
O ×4 at 0.2181 0.7297 0.0036; neighbours 1 P at 1.47 Å, 1 Li at 2.00 Å
O ×4 at 0.0011 0.3257 0.9007; neighbours 2 P at 1.59–1.61 Å
O ×4 at 0.1902 0.9205 0.1176; neighbours 1 P at 1.50 Å, 1 Sb at 2.08 Å
O ×4 at 0.1023 0.9222 0.8265; neighbours 1 P at 1.51 Å, 1 Sb at 2.03 Å
O ×4 at 0.3614 0.6767 0.1586; neighbours 2 P at 1.57 Å
O ×4 at 0.3101 0.0916 0.2564; neighbours 1 P at 1.51 Å, 1 Sb at 2.05 Å
O ×4 at 0.4634 0.3940 0.1489; neighbours 1 P at 1.47 Å, 1 Li at 2.12 Å
O ×4 at 0.2249 0.1402 0.0018; neighbours 1 P at 1.47 Å
Volume 241.1 Å³ per formula unit, formation energy −41.26 eV per formula unit